# Relaxed crystal structures (computed, ±3 kJ/mol per atom)

### GdBi4O8
Space group Cm (No. 8), 26 atoms in the conventional cell
Cell: a = 13.476 Å, b = 3.678 Å, c = 9.843 Å, β = 120.72 °
Gd ×2 at 0.0260 0.0000 0.0174; neighbours 7 O at 2.31–2.44 Å
Bi ×2 at 0.2974 0.5000 0.2011; neighbours 6 O at 2.20–2.28 Å
Bi ×2 at 0.5693 0.0000 0.3735; neighbours 7 O at 2.26–2.65 Å
Bi ×2 at 0.4122 0.0000 0.6469; neighbours 6 O at 2.19–2.71 Å
Bi ×2 at 0.6842 0.5000 0.7593; neighbours 6 O at 2.17–2.76 Å
O ×2 at 0.1284 0.5000 0.1957; neighbours 2 Bi at 2.25 Å, 2 Gd at 2.43 Å
O ×2 at 0.2134 0.0000 0.0471; neighbours 3 Bi at 2.28–2.65 Å, 1 Gd at 2.39 Å
O ×2 at 0.3718 0.0000 0.3526; neighbours 4 Bi at 2.25–2.66 Å
O ×2 at 0.4553 0.5000 0.1878; neighbours 3 Bi at 2.20–2.49 Å, 1 Gd at 2.31 Å
O ×2 at 0.5070 0.5000 0.7573; neighbours 3 Bi at 2.19–2.38 Å, 1 Gd at 2.44 Å
O ×2 at 0.5892 0.0000 0.6551; neighbours 4 Bi at 2.17–2.65 Å
O ×2 at 0.6817 0.5000 0.5297; neighbours 4 Bi at 2.24–2.71 Å
O ×2 at 0.9188 0.5000 0.8759; neighbours 2 Bi at 2.21–2.76 Å, 2 Gd at 2.31 Å
Volume 209.7 Å³ per formula unit, formation energy -1946 kJ/mol

---

### MgY2S4
Space group Pnma (No. 62), 28 atoms in the conventional cell
Cell: a = 12.544 Å, b = 3.819 Å, c = 13.213 Å
Y ×4 at 0.1181 0.2500 0.0758; neighbours 6 S at 2.68–2.79 Å
Y ×4 at 0.1383 0.2500 0.7051; neighbours 6 S at 2.64–2.80 Å
Mg ×4 at 0.1124 0.7500 0.4501; neighbours 5 S at 2.54–2.62 Å
S ×4 at 0.0094 0.7500 0.6156; neighbours 3 Mg at 2.54–2.60 Å, 2 Y at 2.77 Å
S ×4 at 0.0270 0.2500 0.8834; neighbours 4 Y at 2.69–2.79 Å
S ×4 at 0.2251 0.2500 0.2513; neighbours 3 Y at 2.64–2.68 Å
S ×4 at 0.2621 0.7500 0.0151; neighbours 2 Mg at 2.62 Å, 3 Y at 2.75–2.80 Å
Volume 158.2 Å³ per formula unit, formation energy -1458 kJ/mol